# Relaxed crystal structures (computed, ±3 kJ/mol per atom)

Zn3Fe2Se6O18
Space group P2_1/c (No. 14), 58 atoms in the conventional cell
Cell: a = 12.469 Å, b = 8.272 Å, c = 7.633 Å, β = 96.24 °
Zn ×4; neighbours 5 O at 2.01–2.12 Å
Zn ×2; neighbours 6 O at 2.03–2.23 Å
Fe ×4; neighbours 6 O at 1.94–2.12 Å
Se ×4; neighbours 3 O at 1.68–1.72 Å
Se ×4; neighbours 3 O at 1.69–1.71 Å
Se ×4; neighbours 3 O at 1.69–1.71 Å
O ×4; neighbours 1 Se at 1.68 Å, 1 Fe at 2.01 Å
O ×4; neighbours 1 Se at 1.72 Å, 1 Zn at 2.01 Å, 1 Fe at 2.12 Å
O ×4; neighbours 1 Se at 1.69 Å, 2 Zn at 2.05–2.10 Å
O ×4; neighbours 1 Se at 1.70 Å, 2 Zn at 2.04–2.23 Å
O ×4; neighbours 1 Se at 1.71 Å, 1 Fe at 1.94 Å
O ×4; neighbours 1 Se at 1.69 Å, 1 Fe at 1.98 Å
O ×4; neighbours 1 Se at 1.70 Å, 1 Fe at 1.96 Å
O ×4; neighbours 1 Se at 1.71 Å, 2 Zn at 2.03–2.12 Å
O ×4; neighbours 1 Se at 1.71 Å, 1 Zn at 2.02 Å, 1 Fe at 2.10 Å
Volume 391.3 Å³ per formula unit, formation energy -3566 kJ/mol

FeSi2O6
Space group C2/c (No. 15), 36 atoms in the conventional cell
Cell: a = 9.234 Å, b = 8.355 Å, c = 5.345 Å, β = 107.92 °
Fe ×4; neighbours 6 O at 1.78–2.10 Å
Si ×8; neighbours 4 O at 1.60–1.65 Å
O ×8; neighbours 2 Si at 1.60 Å
O ×8; neighbours 1 Si at 1.62 Å, 1 Fe at 1.78 Å
O ×8; neighbours 1 Si at 1.65 Å, 2 Fe at 1.92–2.10 Å
Volume 98.1 Å³ per formula unit, formation energy -2101 kJ/mol

Fe2SiO4
Space group Pnma (No. 62), 28 atoms in the conventional cell
Cell: a = 10.416 Å, b = 6.051 Å, c = 4.793 Å
Fe ×4; neighbours 6 O at 2.05–2.28 Å
Fe ×4; neighbours 6 O at 2.10–2.22 Å
Si ×4; neighbours 4 O at 1.62–1.65 Å
O ×4; neighbours 1 Si at 1.65 Å, 3 Fe at 2.09–2.12 Å
O ×4; neighbours 1 Si at 1.62 Å, 3 Fe at 2.10–2.22 Å
O ×8; neighbours 1 Si at 1.63 Å, 3 Fe at 2.05–2.28 Å
Volume 75.5 Å³ per formula unit, formation energy -1491 kJ/mol

Fe3Si2O9
Space group C2/m (No. 12), 56 atoms in the conventional cell
Cell: a = 5.298 Å, b = 8.751 Å, c = 13.995 Å, β = 93.17 °
Fe ×2; neighbours 6 O at 1.94–2.09 Å
Fe ×4; neighbours 6 O at 1.92–2.10 Å
Fe ×2; neighbours 6 O at 1.89–2.12 Å
Fe ×4; neighbours 6 O at 1.89–2.12 Å
Si ×8; neighbours 4 O at 1.59–1.67 Å
O ×8; neighbours 1 Si at 1.67 Å, 3 Fe at 2.07–2.10 Å
O ×4; neighbours 3 Fe at 1.92–1.94 Å
O ×8; neighbours 2 Si at 1.60 Å
O ×4; neighbours 2 Si at 1.59 Å
O ×8; neighbours 3 Fe at 1.89–2.12 Å
O ×4; neighbours 3 Fe at 1.89–2.12 Å
Volume 162.0 Å³ per formula unit, formation energy -2836 kJ/mol

Fe3Si2O8
Space group P2_1/c (No. 14), 26 atoms in the conventional cell
Cell: a = 5.766 Å, b = 4.792 Å, c = 10.139 Å, β = 91.43 °
Fe ×4; neighbours 6 O at 1.95–2.18 Å
Fe ×2; neighbours 6 O at 2.05–2.17 Å
Si ×4; neighbours 4 O at 1.61–1.67 Å
O ×4; neighbours 1 Si at 1.67 Å, 3 Fe at 2.05–2.18 Å
O ×4; neighbours 1 Si at 1.63 Å, 2 Fe at 1.95–2.06 Å
O ×4; neighbours 1 Si at 1.61 Å, 2 Fe at 2.01–2.05 Å
O ×4; neighbours 1 Si at 1.62 Å, 2 Fe at 1.95–2.15 Å
Volume 140.0 Å³ per formula unit, formation energy -2902 kJ/mol

Fe35SiO48
Space group Cm (No. 8), 168 atoms in the conventional cell
Cell: a = 10.239 Å, b = 17.737 Å, c = 10.237 Å, β = 109.48 °
Fe ×4; neighbours 6 O at 2.05–2.15 Å
Fe ×2; neighbours 6 O at 2.02–2.03 Å
Fe ×4; neighbours 6 O at 2.05–2.15 Å
Fe ×2; neighbours 6 O at 2.02–2.04 Å
Fe ×4; neighbours 4 O at 1.89 Å
Fe ×4; neighbours 6 O at 2.02–2.03 Å
Fe ×4; neighbours 6 O at 2.05–2.15 Å
Fe ×4; neighbours 6 O at 2.05–2.15 Å
Fe ×2; neighbours 4 O at 1.89–1.92 Å
Fe ×4; neighbours 4 O at 1.89–1.92 Å
Fe ×4; neighbours 6 O at 2.00–2.05 Å
Fe ×4; neighbours 6 O at 2.05–2.14 Å
Fe ×4; neighbours 6 O at 2.00–2.05 Å
Fe ×2; neighbours 4 O at 1.89 Å
Fe ×4; neighbours 4 O at 1.89 Å
Fe ×2; neighbours 4 O at 1.89 Å
Fe ×4; neighbours 6 O at 2.00–2.06 Å
Fe ×4; neighbours 6 O at 2.00–2.06 Å
Fe ×4; neighbours 4 O at 1.89–1.92 Å
Fe ×2; neighbours 6 O at 2.06–2.14 Å
Fe ×2; neighbours 6 O at 2.06–2.14 Å
Si ×2; neighbours 4 O at 1.65 Å
O ×4; neighbours 4 Fe at 1.90–2.06 Å
O ×2; neighbours 4 Fe at 1.89–2.05 Å
O ×2; neighbours 4 Fe at 1.89–2.05 Å
O ×4; neighbours 4 Fe at 1.90–2.11 Å
O ×4; neighbours 4 Fe at 1.89–2.10 Å
O ×4; neighbours 4 Fe at 1.89–2.06 Å
O ×4; neighbours 1 Si at 1.65 Å, 3 Fe at 2.14 Å
O ×4; neighbours 4 Fe at 1.89–2.06 Å
O ×2; neighbours 4 Fe at 1.89–2.05 Å
O ×4; neighbours 4 Fe at 1.89–2.05 Å
O ×2; neighbours 1 Si at 1.65 Å, 3 Fe at 2.14 Å
O ×2; neighbours 4 Fe at 1.89–2.05 Å
O ×2; neighbours 1 Si at 1.65 Å, 3 Fe at 2.14 Å
O ×4; neighbours 4 Fe at 1.89–2.11 Å
O ×4; neighbours 4 Fe at 1.90–2.11 Å
O ×4; neighbours 4 Fe at 1.89–2.05 Å
O ×4; neighbours 4 Fe at 1.89–2.10 Å
O ×4; neighbours 4 Fe at 1.89–2.06 Å
O ×4; neighbours 4 Fe at 1.89–2.06 Å
O ×4; neighbours 4 Fe at 1.89–2.06 Å
O ×4; neighbours 4 Fe at 1.92–2.06 Å
O ×4; neighbours 4 Fe at 1.91–2.05 Å
O ×4; neighbours 4 Fe at 1.92–2.06 Å
O ×4; neighbours 4 Fe at 1.92–2.05 Å
O ×2; neighbours 4 Fe at 1.89–2.10 Å
O ×2; neighbours 4 Fe at 1.89–2.10 Å
O ×4; neighbours 4 Fe at 1.89–2.06 Å
O ×4; neighbours 4 Fe at 1.89–2.06 Å
Volume 876.3 Å³ per formula unit, formation energy -13841 kJ/mol